# Relaxed crystal structures (calculated, ±0.7 kcal/mol per atom)

### TlGaO2
Space group Fd-3m (No. 227), 32 atoms in the conventional cell, origin choice 2
Cell: a = 8.278 Å
Tl ×8 at 0.1250 0.6250 0.6250
Ga ×8 at 0.6250 0.1250 0.1250
O ×16 at 0.0000 0.0000 0.5000
Volume 70.9 Å³ per formula unit, formation energy -133 kcal/mol

### TlGaO3
Space group R3 (No. 146), 15 atoms in the conventional cell
Cell: a = 5.189 Å, c = 7.407 Å
Tl ×3 at 0.3333 0.6667 0.6007
Ga ×3 at 0.3333 0.6667 0.1654
O ×9 at 0.4144 0.0139 0.0224
Volume 57.6 Å³ per formula unit, formation energy -150 kcal/mol
Same arrangement of atoms: CdZrO3, CdHfO3, AgMnF3, NdInO3

### TmGaO3
Space group Pnma (No. 62), 20 atoms in the conventional cell
Cell: a = 5.506 Å, b = 7.472 Å, c = 5.197 Å
Tm ×4 at 0.5701 0.2500 0.0195
Ga ×4 at 0.0000 0.0000 0.0000
O ×4 at 0.0393 0.7500 0.1117
O ×8 at 0.3052 0.0569 0.1921
Volume 53.5 Å³ per formula unit, formation energy -361 kcal/mol

### Tm3Ga5O12
Space group Ia-3d (No. 230), 160 atoms in the conventional cell
Cell: a = 12.178 Å
Tm ×24 at 0.6250 0.5000 0.7500
Ga ×24 at 0.8750 0.5000 0.7500
Ga ×16 at 0.0000 0.0000 0.0000
O ×96 at 0.5997 0.6934 0.7770
Volume 225.7 Å³ per formula unit, formation energy -1371 kcal/mol
Same arrangement of atoms: Eu3Al5O12, Pr3Fe5O12, Y3Al5O12, Sm3Al5O12

### GaVO3
Space group Pnma (No. 62), 20 atoms in the conventional cell
Cell: a = 5.052 Å, b = 7.698 Å, c = 5.038 Å
V ×4 at 0.5000 0.0000 0.0000
Ga ×4 at 0.5128 0.2500 0.5159
O ×4 at 0.6221 0.7500 0.1272
O ×8 at 0.6703 0.5735 0.6586
Volume 49.0 Å³ per formula unit, formation energy -267 kcal/mol

### Zn2GaV3O11
Space group P-1 (No. 2), 34 atoms in the conventional cell
Cell: a = 6.461 Å, b = 6.812 Å, c = 9.816 Å, α = 97.82 °, β = 101.51 °, γ = 101.29 °
V ×2 at 0.1762 0.4832 0.2864
V ×2 at 0.8020 0.9268 0.3885
V ×2 at 0.7422 0.8214 0.0227
Zn ×2 at 0.2860 0.0036 0.2771
Zn ×2 at 0.6782 0.3761 0.3335
Ga ×2 at 0.1873 0.6750 0.0024
O ×2 at 0.8906 0.9906 0.5828
O ×2 at 0.1939 0.5642 0.4542
O ×2 at 0.2480 0.6988 0.2145
O ×2 at 0.6872 0.6861 0.3612
O ×2 at 0.6110 0.0667 0.3566
O ×2 at 0.4800 0.7103 0.9926
O ×2 at 0.3505 0.3178 0.2738
O ×2 at 0.2158 0.9680 0.0607
O ×2 at 0.8384 0.9196 0.1923
O ×2 at 0.8760 0.6213 0.9882
O ×2 at 0.1069 0.6305 0.7892
Volume 204.1 Å³ per formula unit, formation energy -874 kcal/mol